Relaxed crystal structures (calculated, ±5 kJ/mol per atom)

Zr2IrRh
Space group I4/mmm (No. 139), 8 atoms in the conventional cell
Cell: a = 4.717 Å, c = 6.266 Å
Zr ×4 at 0.5000 0.0000 0.7500; neighbours 4 Ir at 2.83 Å, 4 Rh at 2.83 Å, 6 Zr at 3.13–3.34 Å
Ir ×2 at 0.5000 0.5000 0.5000; neighbours 8 Zr at 2.83 Å, 6 Rh at 3.13–3.34 Å
Rh ×2 at 0.5000 0.5000 0.0000; neighbours 8 Zr at 2.83 Å, 6 Ir at 3.13–3.34 Å
Volume 69.7 Å³ per formula unit, formation energy −312 kJ/mol

---

RuIr
Space group R-3m (No. 166), 6 atoms in the conventional cell
Cell: a = 2.686 Å, c = 13.189 Å
Ir ×3 at 0.0000 0.0000 0.0000; neighbours 6 Ir at 2.69 Å, 6 Ru at 2.69 Å
Ru ×3 at 0.3333 0.6667 0.1667; neighbours 6 Ru at 2.69 Å, 6 Ir at 2.69 Å
Volume 27.5 Å³ per formula unit, formation energy −2 kJ/mol